# Crystal structure (computed, ±0.03 eV per atom)

ZnSb2O4
Space group P2_1 (No. 4), 14 atoms in the conventional cell
Cell: a = 3.217 Å, b = 11.291 Å, c = 6.839 Å, β = 103.59 °
Zn ×2; neighbours 4 O at 1.91–2.01 Å
Sb ×2; neighbours 3 O at 1.90–2.04 Å
Sb ×2; neighbours 4 O at 1.99–2.43 Å
O ×2; neighbours 2 Sb at 1.90–2.43 Å, 1 Zn at 1.99 Å
O ×2; neighbours 1 Zn at 2.01 Å, 2 Sb at 2.04 Å
O ×2; neighbours 2 Zn at 1.91 Å, 1 Sb at 2.00 Å
O ×2; neighbours 2 Sb at 1.99 Å
Volume 120.7 Å³ per formula unit, formation energy −9.64 eV per formula unit


# Crystal structure (±3 kJ/mol per atom)

Zr5Sb3O
Space group P6_3/mcm (No. 193), 18 atoms in the conventional cell
Cell: a = 8.318 Å, c = 5.746 Å
Zr ×6 at 0.0000 0.7702 0.2500; neighbours 2 O at 2.39 Å, 5 Sb at 2.89–3.20 Å, 4 Zr at 3.59 Å
Zr ×4 at 0.6667 0.3333 0.0000; neighbours 8 Zr at 2.87–3.59 Å, 6 Sb at 2.92 Å
Sb ×6 at 0.0000 0.3997 0.2500; neighbours 9 Zr at 2.89–3.20 Å, 2 Sb at 3.32 Å
O ×2 at 0.0000 0.0000 0.0000; neighbours 6 Zr at 2.39 Å
Volume 172.1 Å³ per formula unit, formation energy -1115 kJ/mol